Relaxed crystal structures (calculated, from a machine-learned potential, ±0.7 kcal/mol per atom)

KNO3
Space group Pnma (No. 62), 20 atoms in the conventional cell
Cell: a = 6.148 Å, b = 5.372 Å, c = 9.121 Å
K ×4 at 0.2543 0.7500 0.0835; neighbours 9 O at 2.78–2.86 Å
N ×4 at 0.4069 0.7500 0.7461; neighbours 3 O at 1.25 Å
O ×8 at 0.9066 0.5482 0.6852; neighbours 1 N at 1.25 Å, 3 K at 2.79–2.84 Å
O ×4 at 0.0967 0.2500 0.1090; neighbours 1 N at 1.25 Å, 3 K at 2.78–2.86 Å
Volume 75.3 Å³ per formula unit, formation energy -122 kcal/mol

KP4N3O16
Space group P-4 (No. 81), 24 atoms in the conventional cell
Cell: a = 7.848 Å, c = 7.663 Å
K ×1 at 0.5000 0.5000 0.5000; neighbours 8 O at 2.72–3.06 Å
P ×1 at 0.0000 0.0000 0.5000; neighbours 4 O at 1.53 Å
P ×1 at 0.5000 0.5000 0.0000; neighbours 4 O at 1.53 Å
P ×2 at 0.5000 0.0000 0.3436; neighbours 4 O at 1.52–1.53 Å
N ×1 at 0.0000 0.0000 0.0000
N ×2 at 0.5000 0.0000 0.8443
O ×4 at 0.9476 0.8419 0.3971; neighbours 1 P at 1.53 Å
O ×4 at 0.6032 0.3954 0.8697; neighbours 1 P at 1.53 Å, 1 K at 3.06 Å
O ×4 at 0.5361 0.8410 0.4499; neighbours 1 P at 1.52 Å, 1 K at 2.72 Å
O ×4 at 0.0618 0.3503 0.7685; neighbours 1 P at 1.53 Å
Volume 471.9 Å³ per formula unit, formation energy -142 kcal/mol

K2P3NO12
Space group I-42d (No. 122), 72 atoms in the conventional cell
Cell: a = 7.566 Å, c = 21.844 Å
K ×8 at 0.5000 0.5000 0.6715; neighbours 8 O at 2.74–3.08 Å
P ×8 at 0.0000 0.0000 0.6608; neighbours 4 O at 1.52 Å
P ×4 at 0.5000 0.5000 0.5000; neighbours 4 O at 1.53 Å
N ×4 at 0.0000 0.0000 0.5000
O ×16 at 0.0736 0.1506 0.7000; neighbours 1 P at 1.53 Å, 1 K at 3.08 Å
O ×16 at 0.0421 0.1652 0.3760; neighbours 1 P at 1.52 Å, 1 K at 2.74 Å
O ×16 at 0.4931 0.6497 0.5467; neighbours 1 P at 1.53 Å, 2 K at 2.74–2.95 Å
Volume 312.6 Å³ per formula unit, formation energy -431 kcal/mol

KP2NO8
Space group I-4 (No. 82), 24 atoms in the conventional cell
Cell: a = 7.438 Å, c = 7.712 Å
K ×2 at 0.5000 0.0000 0.7500; neighbours 8 O at 2.75–3.06 Å
P ×2 at 0.0000 0.5000 0.7500; neighbours 4 O at 1.52 Å
P ×2 at 0.0000 0.0000 0.5000; neighbours 4 O at 1.52 Å
N ×2 at 0.5000 0.5000 0.5000
O ×8 at 0.3641 0.9297 0.1185; neighbours 1 P at 1.52 Å, 1 K at 3.06 Å
O ×8 at 0.1552 0.0302 0.6255; neighbours 1 P at 1.52 Å, 1 K at 2.75 Å
Volume 213.4 Å³ per formula unit, formation energy -201 kcal/mol

K4TmP8N8O34
Space group Cc (No. 9), 220 atoms in the conventional cell
Cell: a = 18.389 Å, b = 10.483 Å, c = 18.530 Å, β = 98.92 °
K ×4 at 0.7138 0.2772 0.0038; neighbours 7 O at 2.61–3.43 Å, 2 N at 2.66–2.81 Å
K ×4 at 0.5506 0.8832 0.7375; neighbours 8 O at 2.60–3.23 Å
K ×4 at 0.7434 0.8580 0.9734; neighbours 8 O at 2.70–3.50 Å, 1 N at 3.23 Å
K ×4 at 0.8299 0.4563 0.6938; neighbours 8 O at 2.64–3.27 Å
Tm ×4 at 0.5016 0.2345 0.7236; neighbours 7 O at 2.22–2.36 Å
P ×4 at 0.5396 0.3713 0.8923; neighbours 2 O at 1.46–1.50 Å, 2 N at 1.58–1.91 Å
P ×4 at 0.8882 0.9191 0.5927; neighbours 2 O at 1.46–1.49 Å, 1 N at 1.55 Å
P ×4 at 0.5988 0.1157 0.8866; neighbours 2 O at 1.48–1.52 Å, 2 N at 1.59–1.72 Å
P ×4 at 0.8849 0.6540 0.5678; neighbours 2 O at 1.48–1.51 Å, 2 N at 1.65–1.71 Å
P ×4 at 0.5507 0.0941 0.5700; neighbours 2 O at 1.51 Å, 2 N at 1.64–1.70 Å
P ×4 at 0.9545 0.4577 0.8968; neighbours 2 O at 1.48–1.61 Å, 2 N at 1.58–1.68 Å
P ×4 at 0.6360 0.3080 0.6154; neighbours 2 O at 1.47–1.49 Å, 1 N at 1.55 Å
P ×4 at 0.8827 0.6954 0.8626; neighbours 2 O at 1.47–1.50 Å, 2 N at 1.60–1.90 Å
N ×4 at 0.5814 0.2465 0.9240; neighbours 2 P at 1.58 Å, 1 K at 2.66 Å
N ×4 at 0.8601 0.8019 0.5454; neighbours 2 P at 1.55–1.65 Å, 1 K at 2.81 Å
N ×4 at 0.5413 0.0098 0.9206; neighbours 2 P at 1.68–1.72 Å
N ×4 at 0.9626 0.6253 0.5305; neighbours 1 O at 1.43 Å, 2 P at 1.70 Å
N ×4 at 0.5522 0.5101 0.5737; neighbours 1 O at 1.15 Å
N ×4 at 0.9422 0.8294 0.9084; neighbours 1 O at 1.19 Å, 2 P at 1.90 Å
N ×4 at 0.6055 0.2108 0.5548; neighbours 2 P at 1.55–1.64 Å, 1 K at 3.23 Å
N ×4 at 0.9084 0.5768 0.9152; neighbours 2 P at 1.58–1.60 Å
O ×4 at 0.5241 0.3808 0.8104; neighbours 1 P at 1.50 Å, 1 Tm at 2.22 Å
O ×4 at 0.9468 0.9039 0.6572; neighbours 1 P at 1.49 Å, 1 Tm at 2.30 Å
O ×4 at 0.5715 0.1086 0.8047; neighbours 1 P at 1.52 Å, 1 Tm at 2.25 Å, 1 K at 2.67 Å
O ×4 at 0.9100 0.6412 0.6492; neighbours 1 P at 1.51 Å, 1 Tm at 2.23 Å, 1 K at 2.64 Å
O ×4 at 0.5466 0.0787 0.6502; neighbours 1 P at 1.51 Å, 1 Tm at 2.36 Å, 1 K at 2.60 Å
O ×4 at 0.9435 0.3987 0.8233; neighbours 1 P at 1.48 Å, 2 K at 2.72–2.99 Å
O ×4 at 0.6007 0.3247 0.6818; neighbours 1 P at 1.49 Å, 1 Tm at 2.29 Å
O ×4 at 0.9100 0.6926 0.7904; neighbours 1 P at 1.50 Å, 1 Tm at 2.28 Å, 1 K at 3.27 Å
O ×4 at 0.8544 0.0441 0.5753; neighbours 1 P at 1.46 Å, 1 K at 2.75 Å
O ×4 at 0.5564 0.4859 0.9368; neighbours 1 P at 1.46 Å
O ×4 at 0.6743 0.0678 0.9124; neighbours 1 P at 1.48 Å, 2 K at 2.70–2.80 Å
O ×4 at 0.8242 0.5672 0.5383; neighbours 1 P at 1.48 Å, 2 K at 2.61–3.09 Å
O ×4 at 0.9517 0.3438 0.9542; neighbours 1 N at 1.43 Å, 1 P at 1.61 Å
O ×4 at 0.5752 0.9735 0.5354; neighbours 1 P at 1.52 Å
O ×4 at 0.7056 0.3739 0.6110; neighbours 1 P at 1.47 Å, 1 K at 2.69 Å
O ×4 at 0.8084 0.7425 0.8677; neighbours 1 P at 1.47 Å, 1 K at 2.73 Å
O ×4 at 0.7640 0.2911 0.8013; neighbours 1 O at 1.21 Å, 1 K at 3.03 Å
O ×4 at 0.7593 0.9905 0.7954; neighbours 1 O at 1.20 Å
O ×4 at 0.7218 0.9032 0.6324; neighbours 1 O at 1.20 Å, 1 K at 3.03 Å
O ×4 at 0.7158 0.5066 0.8945; neighbours 1 O at 1.20 Å, 1 K at 3.15 Å
O ×4 at 0.9343 0.3007 0.6263; neighbours 1 O at 1.20 Å, 2 K at 2.86–2.94 Å
O ×4 at 0.5711 0.6791 0.8377; neighbours 1 O at 1.21 Å, 1 K at 2.82 Å
O ×4 at 0.7906 0.2635 0.8629; neighbours 1 O at 1.21 Å, 1 K at 3.16 Å
O ×4 at 0.7071 0.9202 0.7858; neighbours 1 O at 1.20 Å, 2 K at 2.90–3.50 Å
O ×4 at 0.9136 0.8976 0.9473; neighbours 1 N at 1.19 Å, 1 K at 3.27 Å
O ×4 at 0.5733 0.6111 0.5890; neighbours 1 N at 1.15 Å, 1 K at 3.43 Å
O ×4 at 0.7143 0.5779 0.9451; neighbours 1 O at 1.20 Å, 2 K at 3.02–3.34 Å
O ×4 at 0.7192 0.0176 0.6371; neighbours 1 O at 1.20 Å, 1 K at 3.39 Å
O ×4 at 0.9052 0.1352 0.7535; neighbours 1 O at 1.21 Å
O ×4 at 0.6681 0.6557 0.7343; neighbours 1 O at 1.20 Å, 1 K at 3.23 Å
O ×4 at 0.9317 0.3016 0.5609; neighbours 1 O at 1.20 Å
O ×4 at 0.5945 0.7459 0.8890; neighbours 1 O at 1.21 Å, 2 K at 3.15 Å
O ×4 at 0.9095 0.0981 0.8156; neighbours 1 O at 1.21 Å
O ×4 at 0.7216 0.6510 0.7043; neighbours 1 O at 1.20 Å, 1 K at 2.88 Å
Volume 882.2 Å³ per formula unit, formation energy -1370 kcal/mol

K2PdN4O12
Space group P2_1/c (No. 14), 38 atoms in the conventional cell
Cell: a = 7.881 Å, b = 7.392 Å, c = 9.390 Å, β = 99.90 °
K ×4 at 0.8536 0.0664 0.1699; neighbours 10 O at 2.69–3.53 Å
Pd ×2 at 0.5000 0.0000 0.5000; neighbours 4 O at 2.00 Å
N ×4 at 0.6855 0.0496 0.7846; neighbours 3 O at 1.22–1.30 Å
N ×4 at 0.1750 0.1429 0.5319; neighbours 3 O at 1.22–1.30 Å
O ×4 at 0.6599 0.1253 0.6572; neighbours 1 N at 1.30 Å, 1 Pd at 2.00 Å, 1 K at 2.73 Å
O ×4 at 0.5904 0.9298 0.8128; neighbours 1 N at 1.22 Å, 1 K at 3.53 Å
O ×4 at 0.8102 0.1086 0.8703; neighbours 1 N at 1.24 Å, 3 K at 2.79–3.11 Å
O ×4 at 0.2981 0.0419 0.5989; neighbours 1 N at 1.30 Å, 1 Pd at 2.00 Å, 1 K at 2.77 Å
O ×4 at 0.0512 0.1652 0.5941; neighbours 1 N at 1.23 Å, 2 K at 2.69–2.80 Å
O ×4 at 0.1858 0.2087 0.4140; neighbours 1 N at 1.22 Å, 2 K at 2.76–3.34 Å
Volume 269.4 Å³ per formula unit, formation energy -304 kcal/mol

K4PdPtN8O16
Space group P2_1/c (No. 14), 60 atoms in the conventional cell
Cell: a = 9.161 Å, b = 12.615 Å, c = 7.692 Å, β = 96.26 °
K ×4 at 0.3134 0.3442 0.5846; neighbours 9 O at 2.72–3.46 Å
K ×4 at 0.8480 0.1816 0.8497; neighbours 9 O at 2.65–3.08 Å
Pd ×2 at 0.0000 0.5000 0.0000; neighbours 4 N at 2.01–2.05 Å
Pt ×2 at 0.5000 0.0000 0.5000; neighbours 4 N at 2.01 Å
N ×4 at 0.9174 0.4758 0.7450; neighbours 2 O at 1.23 Å, 1 Pd at 2.05 Å
N ×4 at 0.4908 0.0711 0.7337; neighbours 2 O at 1.23 Å, 1 Pt at 2.02 Å
N ×4 at 0.1040 0.3599 0.9927; neighbours 2 O at 1.23 Å, 1 Pd at 2.01 Å
N ×4 at 0.3859 0.8740 0.5728; neighbours 2 O at 1.23 Å, 1 Pt at 2.01 Å
O ×4 at 0.2036 0.3472 0.8991; neighbours 1 N at 1.23 Å, 2 K at 2.72–2.93 Å
O ×4 at 0.8763 0.3860 0.6985; neighbours 1 N at 1.23 Å, 2 K at 2.80–2.85 Å
O ×4 at 0.4224 0.8268 0.7110; neighbours 1 N at 1.23 Å, 2 K at 2.75–3.08 Å
O ×4 at 0.3895 0.1331 0.7529; neighbours 1 N at 1.23 Å, 2 K at 2.73–3.01 Å
O ×4 at 0.5867 0.0537 0.8565; neighbours 1 N at 1.24 Å, 3 K at 2.82–3.46 Å
O ×4 at 0.9095 0.5491 0.6375; neighbours 1 N at 1.24 Å, 2 K at 2.77–2.85 Å
O ×4 at 0.0633 0.2848 0.0794; neighbours 1 N at 1.24 Å, 3 K at 2.81–3.05 Å
O ×4 at 0.2776 0.8433 0.4752; neighbours 1 N at 1.24 Å, 2 K at 2.65–2.76 Å
Volume 441.8 Å³ per formula unit, formation energy -475 kcal/mol

K2PtN4O8
Space group P2_1/c (No. 14), 30 atoms in the conventional cell
Cell: a = 4.645 Å, b = 14.139 Å, c = 7.103 Å, β = 105.87 °
K ×4 at 0.5138 0.8423 0.4999; neighbours 9 O at 2.70–3.43 Å
Pt ×2 at 0.0000 0.5000 0.5000; neighbours 4 N at 2.02 Å
N ×4 at 0.1550 0.4797 0.2640; neighbours 2 O at 1.23 Å, 1 Pt at 2.02 Å
N ×4 at 0.0855 0.8605 0.9895; neighbours 2 O at 1.24 Å, 1 Pt at 2.02 Å
O ×4 at 0.9132 0.6916 0.3699; neighbours 1 N at 1.24 Å, 3 K at 2.81–3.43 Å
O ×4 at 0.0529 0.4148 0.1478; neighbours 1 N at 1.24 Å, 2 K at 2.71–2.75 Å
O ×4 at 0.3142 0.8269 0.1018; neighbours 1 N at 1.24 Å, 2 K at 2.73 Å
O ×4 at 0.3567 0.9697 0.7375; neighbours 1 N at 1.23 Å, 2 K at 2.70–3.29 Å
Volume 224.3 Å³ per formula unit, formation energy -234 kcal/mol